Crystal structure (computed, ±5 kJ/mol per atom)

### ZrCo2
Space group Fd-3m (No. 227), 24 atoms in the conventional cell, origin choice 2
Cell: a = 6.917 Å
Zr ×8 at 0.6250 0.6250 0.6250
Co ×16 at 0.2500 0.5000 0.7500
Volume 41.4 Å³ per formula unit, formation energy -95 kJ/mol
Same arrangement of atoms: LaCo2, SrIr2, PrRh2, DyAl2